Crystal structures (calculated, machine-learned potential, ±1.2 kcal/mol per atom)

### BeOs2Bi
Space group F-43m (No. 216), 16 atoms in the conventional cell
Cell: a = 6.297 Å
Be ×4; neighbours 4 Bi at 2.73 Å, 4 Os at 2.73 Å
Bi ×4; neighbours 10 Os at 2.73–3.15 Å, 4 Be at 2.73 Å
Os ×4; neighbours 4 Os at 2.73 Å, 4 Bi at 2.73 Å
Os ×4; neighbours 4 Be at 2.73 Å, 4 Os at 2.73 Å, 6 Bi at 3.15 Å
Volume 62.4 Å³ per formula unit, formation energy 97 kcal/mol

### SnI2
Space group P4_2/mnm (No. 136), 6 atoms in the conventional cell
Cell: a = 7.474 Å, c = 4.556 Å
Sn ×2; neighbours 6 I at 3.13 Å
I ×4; neighbours 3 Sn at 3.13 Å
Volume 127.2 Å³ per formula unit, formation energy -32 kcal/mol

### Mg2PdGa
Space group Amm2 (No. 38), 8 atoms in the conventional cell
Cell: a = 3.115 Å, b = 6.896 Å, c = 6.272 Å
Mg ×4; neighbours 4 Ga at 2.80–2.84 Å, 4 Pd at 2.82 Å, 5 Mg at 3.03–3.16 Å
Ga ×2; neighbours 1 Pd at 2.64 Å, 8 Mg at 2.80–2.84 Å
Pd ×2; neighbours 1 Ga at 2.64 Å, 8 Mg at 2.82 Å, 2 Pd at 3.11 Å
Volume 67.4 Å³ per formula unit, formation energy -40 kcal/mol

### H6Si2O
Space group P2_12_12_1 (No. 19), 36 atoms in the conventional cell
Cell: a = 4.552 Å, b = 7.620 Å, c = 12.604 Å
Si ×4; neighbours 3 H at 1.47 Å, 1 O at 1.63 Å
Si ×4; neighbours 3 H at 1.47 Å, 1 O at 1.64 Å
H ×4; neighbours 1 Si at 1.48 Å
H ×4; neighbours 1 Si at 1.47 Å
H ×4; neighbours 1 Si at 1.47 Å
H ×4; neighbours 1 Si at 1.47 Å
H ×4; neighbours 1 Si at 1.47 Å
H ×4; neighbours 1 Si at 1.47 Å
O ×4; neighbours 2 Si at 1.63 Å
Volume 109.3 Å³ per formula unit, formation energy -100 kcal/mol

### TiPtSi
Space group Pnma (No. 62), 12 atoms in the conventional cell
Cell: a = 6.340 Å, b = 3.786 Å, c = 7.305 Å
Ti ×4; neighbours 5 Si at 2.63–2.76 Å, 6 Pt at 2.91–2.97 Å, 6 Ti at 3.19–3.79 Å
Si ×4; neighbours 4 Pt at 2.38–2.51 Å, 5 Ti at 2.63–2.76 Å
Pt ×4; neighbours 4 Si at 2.38–2.51 Å, 2 Pt at 2.82 Å, 6 Ti at 2.91–2.97 Å
Volume 43.8 Å³ per formula unit, formation energy -69 kcal/mol

### Na3NiO2
Space group Ibam (No. 72), 24 atoms in the conventional cell
Cell: a = 5.261 Å, b = 10.429 Å, c = 5.914 Å
Na ×8; neighbours 4 O at 2.31–2.43 Å
Na ×4; neighbours 4 O at 2.37 Å
Ni ×4; neighbours 2 O at 1.85 Å
O ×8; neighbours 1 Ni at 1.85 Å, 6 Na at 2.31–2.43 Å
Volume 81.1 Å³ per formula unit, formation energy -171 kcal/mol

### Na2SO14
Space group P2_1/c (No. 14), 68 atoms in the conventional cell
Cell: a = 11.562 Å, b = 5.242 Å, c = 17.815 Å, β = 103.58 °
Na ×4; neighbours 6 O at 2.23–2.71 Å
Na ×4; neighbours 6 O at 2.25–2.86 Å
S ×4; neighbours 4 O at 1.47 Å
O ×4; neighbours 1 O at 1.22 Å
O ×4; neighbours 1 O at 1.27 Å, 1 Na at 2.70 Å
O ×4; neighbours 1 O at 1.25 Å
O ×4; neighbours 1 O at 1.21 Å, 1 Na at 2.71 Å
O ×4; neighbours 1 O at 1.28 Å, 2 Na at 2.54–2.60 Å
O ×4; neighbours 1 O at 1.26 Å, 1 Na at 2.86 Å
O ×4; neighbours 1 O at 1.22 Å
O ×4; neighbours 1 O at 1.21 Å
O ×4; neighbours 1 S at 1.48 Å, 2 Na at 2.23–2.37 Å
O ×4; neighbours 1 S at 1.48 Å, 2 Na at 2.37–2.40 Å
O ×4; neighbours 1 S at 1.48 Å, 2 Na at 2.25 Å
O ×4; neighbours 1 S at 1.47 Å, 1 Na at 2.37 Å
O ×4; neighbours 2 O at 1.26 Å
O ×4; neighbours 2 O at 1.25–1.28 Å
Volume 262.4 Å³ per formula unit, formation energy -256 kcal/mol

### NaMnCPO7
Space group P-1 (No. 2), 44 atoms in the conventional cell
Cell: a = 6.025 Å, b = 9.898 Å, c = 10.302 Å, α = 116.95 °, β = 92.75 °, γ = 92.61 °
Na ×2; neighbours 6 O at 2.24–3.00 Å
Na ×2; neighbours 7 O at 2.23–2.75 Å
Mn ×2; neighbours 6 O at 1.88–1.92 Å, 1 C at 2.34 Å
Mn ×2; neighbours 6 O at 1.86–1.91 Å, 1 C at 2.34 Å
P ×2; neighbours 4 O at 1.52–1.55 Å
P ×2; neighbours 4 O at 1.52–1.54 Å
C ×2; neighbours 3 O at 1.21–1.33 Å, 1 Mn at 2.34 Å
C ×2; neighbours 3 O at 1.21–1.33 Å, 1 Mn at 2.34 Å
O ×2; neighbours 1 C at 1.21 Å, 1 Na at 2.23 Å
O ×2; neighbours 1 C at 1.21 Å, 1 Na at 2.24 Å
O ×2; neighbours 1 C at 1.33 Å, 1 Mn at 1.89 Å, 1 Na at 2.91 Å
O ×2; neighbours 1 C at 1.32 Å, 1 Mn at 1.90 Å, 1 Na at 2.47 Å
O ×2; neighbours 1 C at 1.33 Å, 1 Mn at 1.90 Å, 1 Na at 2.60 Å
O ×2; neighbours 1 C at 1.33 Å, 1 Mn at 1.89 Å, 1 Na at 2.41 Å
O ×2; neighbours 1 P at 1.55 Å, 1 Mn at 1.88 Å, 2 Na at 2.63–3.00 Å
O ×2; neighbours 1 P at 1.53 Å, 1 Mn at 1.89 Å, 1 Na at 2.33 Å
O ×2; neighbours 1 P at 1.54 Å, 1 Mn at 1.89 Å, 1 Na at 2.63 Å
O ×2; neighbours 1 P at 1.53 Å, 1 Mn at 1.86 Å
O ×2; neighbours 1 P at 1.54 Å, 1 Mn at 1.91 Å, 1 Na at 2.55 Å
O ×2; neighbours 1 P at 1.52 Å, 1 Mn at 1.89 Å
O ×2; neighbours 1 P at 1.53 Å, 1 Mn at 1.92 Å, 1 Na at 2.75 Å
O ×2; neighbours 1 P at 1.52 Å, 1 Mn at 1.91 Å, 1 Na at 2.38 Å
Volume 136.4 Å³ per formula unit, formation energy -512 kcal/mol

* * *

Crystal structures (±0.05 eV per atom)

### EuAu2Si2
Space group I4/mmm (No. 139), 10 atoms in the conventional cell
Cell: a = 4.326 Å, c = 10.099 Å
Eu ×2 at 0.0000 0.0000 0.0000; neighbours 8 Si at 3.27 Å, 8 Au at 3.32 Å, 4 Eu at 4.33 Å
Si ×4 at 0.5000 0.5000 0.1157; neighbours 1 Si at 2.34 Å, 4 Au at 2.55 Å, 4 Eu at 3.27 Å
Au ×4 at 0.0000 0.5000 0.2500; neighbours 4 Si at 2.55 Å, 4 Au at 3.06 Å, 4 Eu at 3.32 Å
Volume 94.5 Å³ per formula unit, formation energy -2.46 eV per formula unit

---

### CoH6PNO5
Space group Pmn2_1 (No. 31), 28 atoms in the conventional cell
Cell: a = 5.585 Å, b = 8.769 Å, c = 4.747 Å
Co ×2 at 0.0000 0.5220 0.5196; neighbours 6 O at 2.05–2.19 Å
P ×2 at 0.0000 0.3073 0.0896; neighbours 4 O at 1.51–1.56 Å
H ×2 at 0.0000 0.0390 0.8344; neighbours 1 N at 1.04 Å
H ×2 at 0.0000 0.0444 0.4760; neighbours 1 N at 1.04 Å
H ×4 at 0.1514 0.9075 0.6474; neighbours 1 N at 1.03 Å
H ×4 at 0.1392 0.6916 0.0982; neighbours 1 O at 0.97 Å
N ×2 at 0.0000 0.9736 0.6516; neighbours 4 H at 1.03 Å
O ×2 at 0.0000 0.3332 0.7744; neighbours 1 P at 1.51 Å, 1 Co at 2.05 Å
O ×2 at 0.0000 0.1355 0.1502; neighbours 1 P at 1.53 Å
O ×2 at 0.0000 0.7057 0.2189; neighbours 2 H at 0.97 Å, 1 Co at 2.15 Å
O ×4 at 0.2192 0.3840 0.2355; neighbours 1 P at 1.56 Å, 2 Co at 2.05–2.19 Å
Volume 116.2 Å³ per formula unit, formation energy -18.93 eV per formula unit